## Crystal structures (calculated, ±0.03 eV per atom)

SbSO4F3
Space group P2_1 (No. 4), 36 atoms in the conventional cell
Cell: a = 5.196 Å, b = 10.668 Å, c = 8.778 Å, β = 90.04 °
Sb ×2 at 0.2509 0.5524 0.9769; neighbours 3 F at 1.84 Å, 3 O at 2.00 Å
Sb ×2 at 0.7495 0.4476 0.5231; neighbours 3 F at 1.84 Å, 3 O at 2.00 Å
S ×2 at 0.7496 0.8437 0.2896; neighbours 4 O at 1.40–1.51 Å
S ×2 at 0.2492 0.1563 0.2104; neighbours 4 O at 1.40–1.51 Å
O ×2 at 0.7490 0.9775 0.2338; neighbours 1 S at 1.51 Å, 1 Sb at 2.01 Å
O ×2 at 0.9833 0.6675 0.8903; neighbours 1 S at 1.50 Å, 1 Sb at 2.00 Å
O ×2 at 0.7500 0.7475 0.6749; neighbours 1 S at 1.40 Å
O ×2 at 0.9803 0.8332 0.3918; neighbours 1 S at 1.50 Å, 1 Sb at 2.00 Å
O ×2 at 0.2490 0.0225 0.2662; neighbours 1 S at 1.51 Å, 1 Sb at 2.01 Å
O ×2 at 0.4833 0.3321 0.6103; neighbours 1 S at 1.50 Å, 1 Sb at 2.01 Å
O ×2 at 0.2485 0.2525 0.8251; neighbours 1 S at 1.40 Å
O ×2 at 0.4805 0.1671 0.1090; neighbours 1 S at 1.50 Å, 1 Sb at 2.00 Å
F ×2 at 0.5044 0.4429 0.0394; neighbours 1 Sb at 1.84 Å
F ×2 at 0.5070 0.0560 0.5383; neighbours 1 Sb at 1.84 Å
F ×2 at 0.2512 0.6509 0.1483; neighbours 1 Sb at 1.84 Å
F ×2 at 0.0018 0.5575 0.4601; neighbours 1 Sb at 1.84 Å
F ×2 at 0.0041 0.9435 0.9610; neighbours 1 Sb at 1.84 Å
F ×2 at 0.7493 0.3491 0.3517; neighbours 1 Sb at 1.84 Å
Volume 121.6 Å³ per formula unit, formation energy -15.91 eV per formula unit

---

SbSO2F5
Space group P2_1/c (No. 14), 36 atoms in the conventional cell
Cell: a = 5.731 Å, b = 10.455 Å, c = 10.329 Å, β = 110.40 °
Sb ×4 at 0.0781 0.4634 0.7706; neighbours 5 F at 1.86–1.87 Å, 1 O at 2.10 Å
S ×4 at 0.4750 0.7460 0.0660; neighbours 2 O at 1.42–1.48 Å
O ×4 at 0.4296 0.2420 0.0429; neighbours 1 S at 1.42 Å
O ×4 at 0.6132 0.8407 0.6799; neighbours 1 S at 1.48 Å, 1 Sb at 2.10 Å
F ×4 at 0.0769 0.6635 0.1624; neighbours 1 Sb at 1.86 Å
F ×4 at 0.2193 0.5298 0.9494; neighbours 1 Sb at 1.87 Å
F ×4 at 0.8074 0.9255 0.2227; neighbours 1 Sb at 1.86 Å
F ×4 at 0.2790 0.5730 0.7143; neighbours 1 Sb at 1.86 Å
F ×4 at 0.0279 0.8829 0.9008; neighbours 1 Sb at 1.86 Å
Volume 145.0 Å³ per formula unit, formation energy -17.71 eV per formula unit